Relaxed crystal structures (computed, ±0.7 kcal/mol per atom)

### V2SiO7
Space group Pa-3 (No. 205), 40 atoms in the conventional cell
Cell: a = 8.123 Å
V ×8 at 0.1253 0.8747 0.3747; neighbours 4 O at 1.68–1.76 Å
Si ×4 at 0.0000 0.0000 0.0000; neighbours 6 O at 1.76 Å
O ×4 at 0.0000 0.0000 0.5000; neighbours 2 V at 1.76 Å
O ×24 at 0.0637 0.6778 0.3945; neighbours 1 V at 1.68 Å, 1 Si at 1.76 Å
Volume 134.0 Å³ per formula unit, formation energy −569 kcal/mol

### Sm8Sb3O8
Space group C2/m (No. 12), 38 atoms in the conventional cell
Cell: a = 13.492 Å, b = 3.820 Å, c = 15.156 Å, β = 107.30 °
Sm ×4 at 0.2178 0.5000 0.5890; neighbours 4 O at 2.26–2.37 Å, 4 Sb at 3.43–3.48 Å
Sm ×4 at 0.6445 0.0000 0.9279; neighbours 4 O at 2.25–2.46 Å, 2 Sb at 3.23 Å
Sm ×4 at 0.3784 0.5000 0.8472; neighbours 4 O at 2.24–2.35 Å, 2 Sb at 3.28 Å
Sm ×4 at 0.4573 0.0000 0.6699; neighbours 4 O at 2.26–2.86 Å, 4 Sb at 3.39–3.43 Å
Sb ×4 at 0.1736 0.0000 0.7654; neighbours 8 Sm at 3.23–3.48 Å
Sb ×2 at 0.0000 0.0000 0.5000; neighbours 8 Sm at 3.39–3.43 Å
O ×4 at 0.4716 0.0000 0.8619; neighbours 4 Sm at 2.25–2.86 Å
O ×4 at 0.3831 0.5000 0.7010; neighbours 4 Sm at 2.24–2.37 Å
O ×4 at 0.6650 0.5000 0.0135; neighbours 4 Sm at 2.28–2.46 Å
O ×4 at 0.2969 0.0000 0.5663; neighbours 4 Sm at 2.26–2.30 Å
Volume 373.0 Å³ per formula unit, formation energy −1332 kcal/mol